## Relaxed crystal structures (computed, ±0.7 kcal/mol per atom)

### NaEuDySeO6
Space group P1 (No. 1), 40 atoms in the conventional cell
Cell: a = 8.001 Å, b = 8.018 Å, c = 8.179 Å, α = 89.95 °, β = 89.73 °, γ = 89.64 °
Na ×1 at 0.4743 0.4966 0.9643
Na ×1 at 0.9555 0.5076 0.5091
Na ×1 at 0.0016 0.0137 0.5093
Na ×1 at 0.4868 0.0055 0.9975
Eu ×1 at 0.4988 0.9327 0.4008
Eu ×1 at 0.9948 0.4842 0.9228
Eu ×1 at 0.0509 0.0367 0.0636
Eu ×1 at 0.4940 0.5271 0.5117
Dy ×1 at 0.2593 0.2323 0.7371
Dy ×1 at 0.2161 0.6976 0.2385
Dy ×1 at 0.7434 0.7825 0.7532
Dy ×1 at 0.7516 0.2671 0.2441
Se ×1 at 0.7989 0.7410 0.2092
Se ×1 at 0.7486 0.2626 0.7404
Se ×1 at 0.2729 0.2696 0.2951
Se ×1 at 0.2472 0.7439 0.7589
O ×1 at 0.6760 0.0141 0.2177
O ×1 at 0.7677 0.0493 0.6996
O ×1 at 0.2848 0.9570 0.2020
O ×1 at 0.2044 0.9602 0.8022
O ×1 at 0.8535 0.7887 0.0093
O ×1 at 0.2035 0.6865 0.9724
O ×1 at 0.8109 0.2415 0.9578
O ×1 at 0.1788 0.2797 0.9795
O ×1 at 0.9695 0.8289 0.2952
O ×1 at 0.9947 0.1855 0.2853
O ×1 at 0.0283 0.7048 0.7188
O ×1 at 0.9719 0.2942 0.6974
O ×1 at 0.8869 0.5353 0.1985
O ×1 at 0.7328 0.4919 0.7846
O ×1 at 0.2126 0.4531 0.3882
O ×1 at 0.2873 0.5180 0.7296
O ×1 at 0.6856 0.7312 0.5105
O ×1 at 0.2907 0.7742 0.5488
O ×1 at 0.7024 0.3129 0.5289
O ×1 at 0.3165 0.1650 0.4763
O ×1 at 0.4693 0.6756 0.2812
O ×1 at 0.4791 0.3380 0.2606
O ×1 at 0.4651 0.7695 0.8089
O ×1 at 0.5333 0.2442 0.7912
Volume 131.2 Å³ per formula unit, formation energy -543 kcal/mol

### NaEuDySeO6
Space group F-43m (No. 216), 40 atoms in the conventional cell
Cell: a = 7.930 Å
Na ×4 at 0.2500 0.2500 0.7500
Eu ×4 at 0.7500 0.7500 0.2500
Dy ×4 at 0.5000 0.5000 0.0000
Se ×4 at 0.0000 0.5000 0.0000
O ×24 at 0.0000 0.5000 0.2244
Volume 124.7 Å³ per formula unit, formation energy -531 kcal/mol
Same arrangement of atoms: BaCaLaSbO6, SrCaYNbO6, CaLaEuSbO6, BaSrNiBiO6

### NaEuDyWO6
Space group F-43m (No. 216), 40 atoms in the conventional cell
Cell: a = 8.216 Å
Na ×4 at 0.5000 0.5000 0.5000
Eu ×4 at 0.0000 0.5000 0.5000
Dy ×4 at 0.2500 0.7500 0.7500
W ×4 at 0.7500 0.2500 0.2500
O ×24 at 0.9824 0.2500 0.2500
Volume 138.6 Å³ per formula unit, formation energy -664 kcal/mol
Same arrangement of atoms: SrCaSmSbO6, EuGaSnSbO6, BaSrFeBiO6, SrCaNdSbO6

* * *

## Crystal structures of KEuDyBiO6 (±7 meV/atom)

1) F-43m, 147.5 Å³ per formula unit, relative energy 246 meV/atom
   K: 12 O at 2.97 Å
   Eu: 12 O at 2.97 Å
   Dy: 6 O at 2.15 Å
   Bi: 6 O at 2.04 Å
   O: 1 Bi at 2.04 Å, 1 Dy at 2.15 Å, 2 K at 2.97 Å, 2 Eu at 2.97 Å
2) P4_2, 143.9 Å³ per formula unit, relative energy 0 meV/atom
   K: 12 O at 2.66–3.43 Å
   Eu: 8 O at 2.31–2.65 Å
   Dy: 6 O at 2.19–2.31 Å
   Bi: 6 O at 2.07–2.13 Å
   O: 1 Bi at 2.07–2.13 Å, 1 Dy at 2.19–2.31 Å, 1 to 2 Eu at 2.31–2.65 Å, 2 K at 2.66–3.43 Å